# Relaxed crystal structures (calculated, ±0.05 eV per atom)

CaTa4O11
Space group P6_322 (No. 182), 32 atoms in the conventional cell
Cell: a = 6.192 Å, c = 12.261 Å
Ca ×2 at 0.6667 0.3333 0.2500; neighbours 8 O at 2.45–2.64 Å
Ta ×2 at 0.3333 0.6667 0.2500; neighbours 6 O at 1.98 Å
Ta ×6 at 0.0000 0.3606 0.0000; neighbours 7 O at 1.95–2.42 Å
O ×4 at 0.6667 0.3333 0.0350; neighbours 3 Ta at 2.03 Å, 1 Ca at 2.64 Å
O ×6 at 0.0000 0.7510 0.0000; neighbours 3 Ta at 1.98–2.42 Å
O ×12 at 0.9457 0.5676 0.6560; neighbours 2 Ta at 1.95–1.98 Å, 1 Ca at 2.45 Å
Volume 203.5 Å³ per formula unit, formation energy -51.29 eV per formula unit

CrS2O8
Space group R3 (No. 146), 99 atoms in the conventional cell
Cell: a = 7.899 Å, c = 22.039 Å
Cr ×3 at 0.0000 0.0000 0.1532; neighbours 6 O at 1.89 Å
Cr ×3 at 0.3333 0.6667 0.3113; neighbours 6 O at 1.97 Å
Cr ×3 at 0.6667 0.3333 0.1772; neighbours 6 O at 1.85–1.87 Å
S ×9 at 0.6680 0.0318 0.0845; neighbours 4 O at 1.40–1.53 Å
S ×9 at 0.2909 0.0036 0.2507; neighbours 4 O at 1.41–1.52 Å
O ×9 at 0.9649 0.1867 0.3060; neighbours 1 S at 1.41 Å
O ×9 at 0.8763 0.1061 0.1052; neighbours 1 S at 1.51 Å, 1 Cr at 1.90 Å
O ×9 at 0.5784 0.1120 0.1293; neighbours 1 S at 1.53 Å, 1 Cr at 1.85 Å
O ×9 at 0.5571 0.8271 0.0841; neighbours 1 S at 1.40 Å
O ×9 at 0.4416 0.1965 0.2245; neighbours 1 S at 1.50 Å, 1 Cr at 1.87 Å
O ×9 at 0.1311 0.9080 0.2032; neighbours 1 S at 1.52 Å, 1 Cr at 1.89 Å
O ×9 at 0.3769 0.8763 0.2541; neighbours 1 S at 1.47 Å, 1 Cr at 1.97 Å
O ×9 at 0.8679 0.5521 0.0269; neighbours 1 S at 1.47 Å, 1 Cr at 1.98 Å
Volume 132.3 Å³ per formula unit, formation energy -16.23 eV per formula unit

CH2
Space group Pnma (No. 62), 12 atoms in the conventional cell
Cell: a = 6.975 Å, b = 2.540 Å, c = 4.805 Å
H ×4 at 0.6981 0.7500 0.5290; neighbours 1 C at 1.10 Å
H ×4 at 0.5207 0.7500 0.7873; neighbours 1 C at 1.10 Å
C ×4 at 0.5426 0.7500 0.5614; neighbours 2 H at 1.10 Å, 2 C at 1.52 Å
Volume 21.3 Å³ per formula unit, formation energy -0.56 eV per formula unit